Lowest-energy products of mixtures of solids, 0 K (calculated, from a machine-learned potential)

LaCl3 + Ac → La + AcCl3   -8 ± 2 kcal/mol
AsF5 + 2 FeF2 → AsF3 + 2 FeF3   -38 ± 2 kcal/mol
SmI3 + LaI3: no products of lower energy found
IrCl3 + Eu → Ir + EuCl3   -160 ± 2 kcal/mol